## Crystal structures (calculated, machine-learned potential, ±6 kJ/mol per atom)

UCo2Zn20
Space group Fd-3m (No. 227), 184 atoms in the conventional cell
Cell: a = 13.984 Å
U ×8; neighbours 16 Zn at 3.03–3.09 Å
Zn ×16; neighbours 12 Zn at 2.99 Å, 2 U at 3.03 Å
Zn ×48; neighbours 2 Co at 2.48 Å, 10 Zn at 2.63–2.75 Å
Zn ×96; neighbours 10 Zn at 2.60–2.99 Å, 1 Co at 2.70 Å, 1 U at 3.09 Å
Co ×16; neighbours 12 Zn at 2.48–2.70 Å
Volume 341.8 Å³ per formula unit, formation energy -285 kJ/mol

---

K2SnH2Cl4O
Space group Pnma (No. 62), 40 atoms in the conventional cell
Cell: a = 11.842 Å, b = 9.037 Å, c = 8.168 Å
K ×8; neighbours 1 O at 2.77 Å, 7 Cl at 3.13–3.83 Å
Sn ×4; neighbours 6 Cl at 2.56–3.27 Å
H ×4; neighbours 1 O at 0.97 Å
H ×4; neighbours 1 O at 0.97 Å
Cl ×4; neighbours 1 Sn at 2.59 Å, 4 K at 3.20–3.23 Å
Cl ×8; neighbours 2 Sn at 2.56–3.27 Å, 3 K at 3.18–3.83 Å
Cl ×4; neighbours 4 K at 3.13–3.19 Å, 1 Sn at 3.14 Å
O ×4; neighbours 2 H at 0.97 Å, 2 K at 2.77 Å
Volume 218.5 Å³ per formula unit, formation energy -1548 kJ/mol

---

Sr16Mn8O29
Space group P1 (No. 1), 53 atoms in the conventional cell
Cell: a = 9.104 Å, b = 9.194 Å, c = 9.964 Å, α = 80.09 °, β = 78.62 °, γ = 82.06 °
Sr ×1; neighbours 7 O at 2.34–3.02 Å
Sr ×1; neighbours 7 O at 2.45–3.29 Å
Sr ×1; neighbours 7 O at 2.46–2.94 Å
Sr ×1; neighbours 8 O at 2.36–2.98 Å
Sr ×1; neighbours 8 O at 2.46–3.36 Å
Sr ×1; neighbours 7 O at 2.42–3.09 Å
Sr ×1; neighbours 8 O at 2.40–2.75 Å
Sr ×1; neighbours 9 O at 2.50–3.01 Å
Sr ×1; neighbours 7 O at 2.45–3.36 Å
Sr ×1; neighbours 7 O at 2.39–3.33 Å
Sr ×1; neighbours 5 O at 2.27–2.69 Å
Sr ×1; neighbours 9 O at 2.28–3.36 Å
Sr ×1; neighbours 7 O at 2.42–2.75 Å
Sr ×1; neighbours 8 O at 2.46–3.34 Å
Sr ×1; neighbours 7 O at 2.33–2.88 Å
Sr ×1; neighbours 7 O at 2.46–2.86 Å
Mn ×1; neighbours 4 O at 1.83–1.93 Å
Mn ×1; neighbours 5 O at 1.86–2.10 Å
Mn ×1; neighbours 5 O at 1.88–2.11 Å
Mn ×1; neighbours 4 O at 1.76 Å
Mn ×1; neighbours 4 O at 1.82–1.94 Å
Mn ×1; neighbours 5 O at 1.81–1.94 Å
Mn ×1; neighbours 5 O at 1.93–2.09 Å
Mn ×1; neighbours 4 O at 1.86–1.96 Å
O ×1; neighbours 1 Mn at 1.88 Å, 5 Sr at 2.43–3.36 Å
O ×1; neighbours 1 Mn at 1.93 Å, 5 Sr at 2.49–3.36 Å
O ×1; neighbours 1 Mn at 1.90 Å, 5 Sr at 2.49–2.88 Å
O ×1; neighbours 1 Mn at 1.83 Å, 4 Sr at 2.41–2.99 Å
O ×1; neighbours 2 Mn at 1.93–2.07 Å, 3 Sr at 2.53–2.77 Å
O ×1; neighbours 2 Mn at 1.87–2.01 Å, 3 Sr at 2.46–3.29 Å
O ×1; neighbours 2 Mn at 1.86–2.10 Å, 2 Sr at 2.47–2.51 Å
O ×1; neighbours 1 Mn at 1.76 Å, 4 Sr at 2.36–3.09 Å
O ×1; neighbours 6 Sr at 2.44–2.98 Å
O ×1; neighbours 2 Mn at 1.87–1.89 Å, 3 Sr at 2.39–3.30 Å
O ×1; neighbours 1 Mn at 1.77 Å, 3 Sr at 2.37–2.45 Å
O ×1; neighbours 2 Mn at 1.77–1.99 Å, 2 Sr at 2.45–2.54 Å
O ×1; neighbours 1 Mn at 1.81 Å, 4 Sr at 2.48–2.68 Å
O ×1; neighbours 1 Mn at 1.82 Å, 4 Sr at 2.43–2.75 Å
O ×1; neighbours 6 Sr at 2.36–2.83 Å
O ×1; neighbours 1 Mn at 1.88 Å, 4 Sr at 2.46–3.33 Å
O ×1; neighbours 2 Mn at 1.94–2.11 Å, 3 Sr at 2.51–3.07 Å
O ×1; neighbours 2 Mn at 1.92–1.96 Å, 4 Sr at 2.45–3.01 Å
O ×1; neighbours 2 Mn at 1.76–1.90 Å, 2 Sr at 2.69–2.75 Å
O ×1; neighbours 4 Sr at 2.27–2.34 Å
O ×1; neighbours 1 Mn at 1.94 Å, 5 Sr at 2.53–3.09 Å
O ×1; neighbours 2 Mn at 1.96 Å, 4 Sr at 2.54–2.94 Å
O ×1; neighbours 1 Mn at 1.86 Å, 5 Sr at 2.52–3.23 Å
O ×1; neighbours 2 Mn at 1.81–2.09 Å, 4 Sr at 2.54–3.00 Å
O ×1; neighbours 2 Mn at 1.89–1.96 Å, 4 Sr at 2.57–3.17 Å
O ×1; neighbours 1 Mn at 1.90 Å, 4 Sr at 2.43–2.58 Å
O ×1; neighbours 1 Mn at 1.93 Å, 5 Sr at 2.45–3.34 Å
O ×1; neighbours 1 Mn at 1.93 Å, 5 Sr at 2.46–3.36 Å
O ×1; neighbours 6 Sr at 2.42–2.92 Å
Volume 800.8 Å³ per formula unit, formation energy -13150 kJ/mol

---

Fe3O5F
Space group Cmmm (No. 65), 36 atoms in the conventional cell
Cell: a = 6.328 Å, b = 19.873 Å, c = 2.864 Å
Fe ×4; neighbours 4 O at 1.86–1.98 Å, 2 F at 2.05 Å
Fe ×4; neighbours 6 O at 1.87–2.07 Å
Fe ×2; neighbours 4 O at 1.88 Å, 2 F at 2.06 Å
Fe ×2; neighbours 6 O at 1.87–1.94 Å
O ×8; neighbours 3 Fe at 1.87–1.98 Å
O ×4; neighbours 3 Fe at 1.86–1.96 Å
O ×4; neighbours 3 Fe at 1.88–1.94 Å
O ×4; neighbours 3 Fe at 1.87–2.07 Å
F ×4; neighbours 3 Fe at 2.05 Å
Volume 90.0 Å³ per formula unit, formation energy -1324 kJ/mol

---

Mg2Gd2O5
Space group Pm (No. 6), 9 atoms in the conventional cell
Cell: a = 3.984 Å, b = 3.829 Å, c = 7.600 Å, β = 92.06 °
Gd ×1; neighbours 8 O at 2.22–3.19 Å
Gd ×1; neighbours 6 O at 2.29–2.64 Å
Mg ×1; neighbours 5 O at 1.94–2.05 Å
Mg ×1; neighbours 5 O at 1.92–2.05 Å
O ×1; neighbours 2 Mg at 2.04 Å, 2 Gd at 2.22 Å
O ×1; neighbours 2 Mg at 1.92 Å, 4 Gd at 2.31–3.19 Å
O ×1; neighbours 2 Mg at 2.01–2.05 Å, 2 Gd at 2.30 Å
O ×1; neighbours 2 Mg at 2.03 Å, 4 Gd at 2.54–2.64 Å
O ×1; neighbours 2 Mg at 1.94–2.05 Å, 2 Gd at 2.29 Å
Volume 115.9 Å³ per formula unit, formation energy -2816 kJ/mol

---

Tb2Tl
Space group P6_3/mmc (No. 194), 6 atoms in the conventional cell
Cell: a = 5.352 Å, c = 6.653 Å
Tb ×2; neighbours 8 Tb at 3.33–3.51 Å, 6 Tl at 3.51 Å
Tb ×2; neighbours 5 Tl at 3.09–3.33 Å, 12 Tb at 3.51–4.54 Å
Tl ×2; neighbours 11 Tb at 3.09–3.51 Å
Volume 82.5 Å³ per formula unit, formation energy -128 kJ/mol

## Crystal structures (±5 kJ/mol per atom)

### Tl8HfMo6O24
Space group C2/m (No. 12), 78 atoms in the conventional cell
Cell: a = 9.794 Å, b = 18.707 Å, c = 7.810 Å, β = 107.32 °
Hf ×2 at 0.5000 0.5000 0.0000; neighbours 6 O at 2.07–2.09 Å
Tl ×4 at 0.2116 0.0000 0.6469; neighbours 8 O at 2.56–3.13 Å
Tl ×8 at 0.6899 0.8251 0.1081; neighbours 6 O at 2.76–3.01 Å
Tl ×4 at 0.0000 0.6633 0.5000; neighbours 6 O at 2.83–2.85 Å
Mo ×8 at 0.1015 0.8422 0.2965; neighbours 4 O at 1.74–1.83 Å
Mo ×4 at 0.1080 0.5000 0.7870; neighbours 4 O at 1.75–1.84 Å
O ×8 at 0.4909 0.5763 0.8050; neighbours 1 Mo at 1.83 Å, 1 Hf at 2.07 Å, 1 Tl at 3.13 Å
O ×8 at 0.2552 0.6724 0.7883; neighbours 1 Mo at 1.74 Å, 3 Tl at 2.76–2.97 Å
O ×8 at 0.9907 0.7672 0.2331; neighbours 1 Mo at 1.75 Å, 3 Tl at 2.83–3.01 Å
O ×8 at 0.8300 0.8508 0.4694; neighbours 1 Mo at 1.76 Å, 2 Tl at 2.79–2.93 Å
O ×8 at 0.9952 0.5753 0.2008; neighbours 1 Mo at 1.75 Å, 3 Tl at 2.85–3.10 Å
O ×4 at 0.2798 0.5000 0.9653; neighbours 1 Mo at 1.84 Å, 1 Hf at 2.09 Å, 1 Tl at 3.00 Å
O ×4 at 0.8496 0.5000 0.4149; neighbours 1 Mo at 1.75 Å, 1 Tl at 2.56 Å
Volume 683.0 Å³ per formula unit, formation energy -6814 kJ/mol

### Sr2Cu3Pb2EuO8
Space group P2/m (No. 10), 16 atoms in the conventional cell
Cell: a = 3.834 Å, b = 3.801 Å, c = 15.686 Å, β = 90.77 °
Sr ×2 at 0.9863 0.0000 0.7787; neighbours 9 O at 2.57–2.77 Å
Eu ×1 at 0.0000 0.0000 0.0000; neighbours 8 O at 2.41 Å
Cu ×1 at 0.0000 0.0000 0.5000; neighbours 2 O at 1.86 Å
Cu ×2 at 0.4941 0.5000 0.8931; neighbours 5 O at 1.91–2.28 Å
Pb ×2 at 0.4932 0.5000 0.3878; neighbours 5 O at 2.13–3.01 Å
O ×2 at 0.9948 0.5000 0.9051; neighbours 2 Cu at 1.93 Å, 2 Eu at 2.41 Å, 2 Sr at 2.75 Å
O ×2 at 0.5050 0.0000 0.0941; neighbours 2 Cu at 1.91 Å, 2 Eu at 2.42 Å, 2 Sr at 2.76 Å
O ×2 at 0.1000 0.0000 0.3840; neighbours 1 Cu at 1.86 Å, 4 Pb at 2.43–3.01 Å, 1 Sr at 2.57 Å
O ×2 at 0.4850 0.5000 0.7480; neighbours 1 Pb at 2.13 Å, 1 Cu at 2.28 Å, 4 Sr at 2.74 Å
Volume 228.6 Å³ per formula unit, formation energy -2901 kJ/mol

### Ca2SnS4
Space group P-62m (No. 189), 21 atoms in the conventional cell
Cell: a = 11.623 Å, c = 3.888 Å
Ca ×1 at 0.0000 0.0000 0.0000; neighbours 6 S at 2.81 Å
Ca ×2 at 0.3333 0.6667 0.5000; neighbours 9 S at 2.98–3.37 Å
Ca ×3 at 0.0000 0.2906 0.5000; neighbours 7 S at 2.72–2.94 Å
Sn ×3 at 0.0000 0.6587 0.0000; neighbours 6 S at 2.46–2.75 Å
S ×3 at 0.0000 0.8256 0.5000; neighbours 2 Sn at 2.75 Å, 4 Ca at 2.81–2.94 Å
S ×3 at 0.0000 0.5244 0.5000; neighbours 2 Sn at 2.49 Å, 3 Ca at 2.72–3.37 Å
S ×6 at 0.7570 0.5565 0.0000; neighbours 1 Sn at 2.46 Å, 4 Ca at 2.87–2.98 Å
Volume 151.6 Å³ per formula unit, formation energy -1060 kJ/mol

### Hf3N4
Space group Fd-3m (No. 227), 56 atoms in the conventional cell, origin choice 2
Cell: a = 9.042 Å
Hf ×16 at 0.2500 0.7500 0.5000; neighbours 6 N at 2.19 Å
Hf ×8 at 0.1250 0.6250 0.1250; neighbours 4 N at 2.08 Å
N ×32 at 0.0079 0.0079 0.2421; neighbours 4 Hf at 2.08–2.19 Å
Volume 92.4 Å³ per formula unit, formation energy -1161 kJ/mol

### Cu3VO4
Space group I-42m (No. 121), 16 atoms in the conventional cell
Cell: a = 4.572 Å, c = 8.890 Å
V ×2 at 0.5000 0.5000 0.0000; neighbours 4 O at 1.75 Å
Cu ×4 at 0.5000 0.0000 0.2500; neighbours 4 O at 2.03 Å
Cu ×2 at 0.5000 0.5000 0.5000; neighbours 4 O at 2.06 Å
O ×8 at 0.2216 0.2216 0.3874; neighbours 1 V at 1.75 Å, 3 Cu at 2.03–2.06 Å
Volume 92.9 Å³ per formula unit, formation energy -1035 kJ/mol

### KPdN
Space group P-6m2 (No. 187), 3 atoms in the conventional cell
Cell: a = 4.938 Å, c = 3.709 Å
K ×1 at 0.0000 0.0000 0.0000; neighbours 3 N at 2.85 Å
Pd ×1 at 0.6667 0.3333 0.5000; neighbours 2 N at 1.85 Å
N ×1 at 0.6667 0.3333 0.0000; neighbours 2 Pd at 1.85 Å, 3 K at 2.85 Å
Volume 78.3 Å³ per formula unit, formation energy 120 kJ/mol

### Sc5Re8Si12
Space group Fmm2 (No. 42), 100 atoms in the conventional cell
Cell: a = 14.212 Å, b = 20.044 Å, c = 5.185 Å
Sc ×16 at 0.8244 0.1348 0.7733; neighbours 8 Si at 2.76–3.05 Å, 7 Re at 2.88–3.37 Å, 3 Sc at 3.35–3.95 Å
Sc ×4 at 0.5000 0.5000 0.0530; neighbours 10 Si at 2.64–3.40 Å, 6 Re at 3.18–3.32 Å, 4 Sc at 3.95 Å
Re ×8 at 0.0000 0.0979 0.5369; neighbours 7 Si at 2.37–2.78 Å, 4 Sc at 2.88–3.32 Å, 2 Re at 3.00 Å
Re ×16 at 0.8860 0.2971 0.7683; neighbours 6 Si at 2.44–2.52 Å, 4 Re at 3.00–3.24 Å, 4 Sc at 3.04–3.37 Å
Re ×8 at 0.7258 0.5000 0.9962; neighbours 6 Si at 2.45–2.67 Å, 2 Re at 2.68 Å, 5 Sc at 3.02–3.37 Å
Si ×16 at 0.6462 0.4204 0.2805; neighbours 4 Re at 2.45–2.67 Å, 1 Si at 2.51 Å, 4 Sc at 2.76–2.88 Å
Si ×8 at 0.0000 0.2139 0.6257; neighbours 5 Re at 2.37–2.47 Å, 1 Si at 2.59 Å, 2 Sc at 3.05 Å
Si ×8 at 0.6078 0.0000 0.1389; neighbours 4 Re at 2.48–2.54 Å, 2 Si at 2.51 Å, 4 Sc at 2.64–3.40 Å
Si ×8 at 0.5000 0.3658 0.0190; neighbours 4 Re at 2.49–2.78 Å, 1 Si at 2.59 Å, 3 Sc at 2.70–2.80 Å
Si ×8 at 0.7500 0.2500 0.0201; neighbours 4 Re at 2.51 Å, 2 Si at 2.59 Å, 4 Sc at 2.84 Å
Volume 369.2 Å³ per formula unit, formation energy -1424 kJ/mol

### Li3Mn4B4O12
Space group P-1 (No. 2), 46 atoms in the conventional cell
Cell: a = 5.749 Å, b = 8.064 Å, c = 10.387 Å, α = 90.12 °, β = 91.19 °, γ = 101.68 °
Li ×2 at 0.9377 0.2643 0.0823; neighbours 4 O at 1.89–2.04 Å
Li ×2 at 0.9619 0.2698 0.5767; neighbours 4 O at 1.89–1.99 Å
Li ×2 at 0.5464 0.2252 0.6680; neighbours 4 O at 1.82–2.05 Å
Mn ×2 at 0.7977 0.5598 0.1676; neighbours 5 O at 2.01–2.26 Å
Mn ×2 at 0.8242 0.5798 0.6602; neighbours 5 O at 2.05–2.28 Å
Mn ×2 at 0.6468 0.9056 0.0899; neighbours 5 O at 1.94–2.04 Å
Mn ×2 at 0.6719 0.9178 0.5959; neighbours 5 O at 2.05–2.21 Å
B ×2 at 0.8572 0.1055 0.8447; neighbours 3 O at 1.35–1.41 Å
B ×2 at 0.8268 0.0814 0.3332; neighbours 3 O at 1.37–1.39 Å
B ×2 at 0.6798 0.4093 0.9102; neighbours 3 O at 1.34–1.42 Å
B ×2 at 0.6658 0.4074 0.4171; neighbours 3 O at 1.37–1.39 Å
O ×2 at 0.8250 0.0910 0.2017; neighbours 1 B at 1.37 Å, 1 Li at 1.89 Å, 1 Mn at 1.99 Å
O ×2 at 0.8357 0.1235 0.7162; neighbours 1 B at 1.35 Å, 2 Li at 1.93–2.05 Å, 1 Mn at 2.12 Å
O ×2 at 0.9375 0.8183 0.0837; neighbours 1 B at 1.41 Å, 2 Mn at 1.94–2.26 Å, 1 Li at 2.04 Å
O ×2 at 0.9935 0.8174 0.5938; neighbours 1 B at 1.39 Å, 1 Li at 1.95 Å, 2 Mn at 2.09–2.16 Å
O ×2 at 0.8579 0.5204 0.8510; neighbours 1 B at 1.37 Å, 1 Li at 2.00 Å, 2 Mn at 2.05–2.22 Å
O ×2 at 0.8406 0.5276 0.3612; neighbours 1 B at 1.39 Å, 1 Li at 1.89 Å, 2 Mn at 2.05–2.28 Å
O ×2 at 0.6751 0.3765 0.0368; neighbours 1 B at 1.34 Å, 1 Li at 1.96 Å, 1 Mn at 2.01 Å
O ×2 at 0.6810 0.3739 0.5458; neighbours 1 B at 1.37 Å, 2 Li at 1.82–1.99 Å, 1 Mn at 2.06 Å
O ×2 at 0.4964 0.3122 0.8320; neighbours 1 B at 1.42 Å, 1 Li at 1.89 Å, 2 Mn at 1.97–2.15 Å
O ×2 at 0.4838 0.3191 0.3417; neighbours 1 B at 1.37 Å, 2 Mn at 2.05–2.09 Å
O ×2 at 0.3375 0.9704 0.0821; neighbours 1 B at 1.40 Å, 2 Mn at 1.95–2.04 Å
O ×2 at 0.3495 0.0271 0.6024; neighbours 1 B at 1.38 Å, 1 Li at 1.88 Å, 2 Mn at 2.11–2.21 Å
Volume 235.8 Å³ per formula unit, formation energy -5379 kJ/mol